Mg2T3VS8, T = Sc, Ti, Cr, Mn, Fe, Co and Ni, space group R-3m (No. 166) (computed, machine-learned potential, ±3 kJ/mol per atom)

| compound | a (Å) | c (Å) | T–S distance (Å) | energy of formation (kJ/mol) |
| --- | --- | --- | --- | --- |
| Mg2Sc3VS8 | 7.451 | 18.093 | 2.55 | -2520 |
| Mg2Ti3VS8 | 7.236 | 17.912 | 2.47 | -1984 |
| Mg2Cr3VS8 | 7.177 | 17.546 | 2.41 | -1588 |
| Mg2Mn3VS8 | 7.232 | 17.776 | 2.43 | -1449 |
| Mg2Fe3VS8 | 7.077 | 17.104 | 2.34 | -1085 |
| Mg2Co3VS8 | 6.978 | 17.077 | 2.29 | -1164 |
| Mg2Ni3VS8 | 7.046 | 17.286 | 2.33 | -1044 |

Bond lengths by coordination number

| bond | neighbours | average length, median (Å) | average length, middle 80% (Å) | crystals | example |
| --- | --- | --- | --- | --- | --- |
| V–S | 4 | 2.18 | 2.15–2.31 | 52 | K3VS4 |
| V–S | 5 | 2.28 | 2.24–2.36 | 6 | K4VP2S9 |
| V–S | 6 | 2.44 | 2.37–2.50 | 177 | Mg2FeV3S8 |

TV6S8, T = K, Rb and Cs, space group P-3 (No. 147) (±0.7 kcal/mol per atom)

| compound | a (Å) | c (Å) | volume per formula unit (Å³) | T–S distance (Å) | formation energy from the elements (kcal/mol) |
| --- | --- | --- | --- | --- | --- |
| KV6S8 | 9.165 | 3.274 | 238.2 | 3.09 | -423 |
| RbV6S8 | 9.228 | 3.274 | 241.4 | 3.13 | -423 |
| CsV6S8 | 9.298 | 3.296 | 246.8 | 3.20 | -420 |

Polymorphs of Li2V2S3O12 (±7 meV/atom)

a) Pbcn, 232.1 Å³ per formula unit, energy above the lowest 3 meV/atom
   Li: 4 O at 1.91–1.95 Å
   V: 6 O at 2.08–2.17 Å
   S: 4 O at 1.44–1.48 Å
   O: 1 S at 1.44–1.48 Å, 1 V at 2.08–2.17 Å, 0 to 1 Li at 1.91–1.95 Å
b) C2/c, 219.5 Å³ per formula unit, energy above the lowest 4 meV/atom
   Li: 5 O at 1.95–2.42 Å
   V: 6 O at 2.08–2.19 Å
   S: 4 O at 1.44–1.51 Å
   O: 1 S at 1.44–1.51 Å, 0 to 2 Li at 1.95–2.42 Å, 0 to 2 V at 2.08–2.19 Å
c) Pbca, 223.9 Å³ per formula unit, energy above the lowest 0 meV/atom
   Li: 4 O at 1.92–2.03 Å
   V: 6 O at 2.06–2.20 Å
   S: 4 O at 1.45–1.51 Å
   O: 1 S at 1.45–1.51 Å, 0 to 2 Li at 1.92–2.03 Å, 0 to 2 V at 2.06–2.20 Å

Polymorphs of LiVSi2O6

a) C2/c, 102.4 Å³ per formula unit, energy above the lowest 1 meV/atom; a = 9.605 Å, b = 8.554 Å, c = 5.297 Å, β = 109.8 °
   Li: 6 O at 2.02–2.47 Å
   V: 6 O at 1.91–2.07 Å
   Si: 4 O at 1.60–1.63 Å
   O: 1 to 2 Si at 1.60–1.63 Å, 1 Li at 2.02–2.47 Å, 0 to 2 V at 1.91–2.07 Å

b) P-1, 105.8 Å³ per formula unit, energy above the lowest 37 meV/atom; a = 6.963 Å, b = 7.253 Å, c = 7.291 Å, α = 81.0 °, β = 61.8 °, γ = 78.8 °
   Li: 4 O at 1.92–2.26 Å
   V: 6 O at 1.88–2.15 Å
   Si: 4 O at 1.59–1.66 Å
   O: 1 to 2 Si at 1.59–1.66 Å, 0 to 2 Li at 1.92–2.26 Å, 0 to 2 V at 1.88–2.15 Å

c) Pbca, 101.7 Å³ per formula unit, energy above the lowest 0 meV/atom; a = 5.264 Å, b = 18.007 Å, c = 8.580 Å
   Li: 5 O at 2.02–2.33 Å
   V: 6 O at 1.92–2.07 Å
   Si: 4 O at 1.59–1.63 Å
   O: 1 to 2 Si at 1.59–1.63 Å, 0 to 1 Li at 2.02–2.33 Å, 0 to 2 V at 1.92–2.07 Å

d) P2_1/c, 101.5 Å³ per formula unit, energy above the lowest 0 meV/atom; a = 9.256 Å, b = 8.569 Å, c = 5.256 Å, β = 103.1 °
   Li: 5 O at 2.03–2.29 Å
   V: 6 O at 1.91–2.07 Å
   Si: 4 O at 1.59–1.63 Å
   O: 1 to 2 Si at 1.59–1.63 Å, 0 to 2 V at 1.91–2.07 Å, 0 to 1 Li at 2.03–2.29 Å

Polymorphs of Li2VSiO4

1) Pnma, 80.1 Å³ per formula unit, relative energy 1 meV/atom
   Li: 4 O at 1.90–1.94 Å
   V: 5 O at 2.08–2.56 Å
   Si: 4 O at 1.62–1.65 Å
   O: 1 Si at 1.62–1.65 Å, 2 Li at 1.90–1.94 Å, 1 to 2 V at 2.08–2.56 Å
2) Pc, 82.7 Å³ per formula unit, relative energy 28 meV/atom
   Li: 4 O at 1.86–2.19 Å
   V: 5 O at 2.03–2.50 Å
   Si: 4 O at 1.62–1.67 Å
   O: 1 Si at 1.62–1.67 Å, 2 Li at 1.86–2.19 Å, 1 to 2 V at 2.03–2.50 Å
3) Pmn2_1, 79.6 Å³ per formula unit, relative energy 0 meV/atom
   Li: 4 O at 1.90–1.94 Å
   V: 5 O at 2.07–2.50 Å
   Si: 4 O at 1.62–1.65 Å
   O: 1 Si at 1.62–1.65 Å, 2 Li at 1.90–1.94 Å, 1 to 2 V at 2.07–2.50 Å
4) P1, 80.3 Å³ per formula unit, relative energy 7 meV/atom
   Li: 4 O at 1.80–2.07 Å
   V: 5 to 6 O at 2.04–2.42 Å
   Si: 4 O at 1.62–1.65 Å
   O: 1 Si at 1.62–1.65 Å, 2 Li at 1.80–2.07 Å, 1 to 2 V at 2.04–2.42 Å

Crystal structure (±0.03 eV/atom)

Li7V3Si2O12
Space group Cm (No. 8), 48 atoms in the conventional cell
Cell: a = 4.774 Å, b = 8.263 Å, c = 9.719 Å, β = 99.35 °
Li ×2 at 0.0842 0.0000 0.2519
Li ×2 at 0.3329 0.5000 0.4921
Li ×2 at 0.3236 0.0000 0.0154
Li ×4 at 0.3358 0.3367 0.0059
Li ×4 at 0.3312 0.1657 0.4921
V ×2 at 0.5427 0.0000 0.7502
V ×4 at 0.1036 0.1465 0.7500
Si ×4 at 0.0844 0.3332 0.2492
O ×2 at 0.1803 0.5000 0.1463
O ×2 at 0.4897 0.0000 0.3518
O ×2 at 0.4550 0.5000 0.8748
O ×2 at 0.2027 0.0000 0.6069
O ×4 at 0.9325 0.1856 0.3516
O ×4 at 0.2350 0.1844 0.1464
O ×4 at 0.2129 0.3333 0.6372
O ×4 at 0.4589 0.1685 0.8730
Volume 189.2 Å³ per formula unit, formation energy -2.654 eV/atom

Crystal structure (±0.03 eV per atom)

### LiVSi2O6
Space group P2_1/c (No. 14), 40 atoms in the conventional cell
Cell: a = 9.256 Å, b = 8.569 Å, c = 5.256 Å, β = 103.14 °
Li ×4 at 0.7488 0.5098 0.5160; neighbours 5 O at 2.03–2.29 Å
V ×4 at 0.2496 0.6553 0.9809; neighbours 6 O at 1.91–2.07 Å
Si ×4 at 0.0496 0.3396 0.7953; neighbours 4 O at 1.60–1.63 Å
Si ×4 at 0.4511 0.3399 0.2350; neighbours 4 O at 1.59–1.63 Å
O ×4 at 0.6189 0.0103 0.3068; neighbours 1 Si at 1.59 Å, 1 V at 1.91 Å, 1 Li at 2.16 Å
O ×4 at 0.3682 0.8344 0.1940; neighbours 1 Si at 1.63 Å, 1 Li at 2.03 Å, 2 V at 2.06 Å
O ×4 at 0.8683 0.1639 0.2282; neighbours 1 Si at 1.63 Å, 1 Li at 2.03 Å, 2 V at 2.06 Å
O ×4 at 0.6094 0.7703 0.0193; neighbours 2 Si at 1.63 Å, 1 Li at 2.29 Å
O ×4 at 0.8743 0.0040 0.7358; neighbours 1 Si at 1.60 Å, 1 V at 1.92 Å, 1 Li at 2.08 Å
O ×4 at 0.8951 0.7197 0.9038; neighbours 2 Si at 1.63 Å
Volume 101.5 Å³ per formula unit, formation energy −29.51 eV per formula unit